Crystal structures (computed, from a machine-learned potential, ±5 kJ/mol per atom)

CdLa2As2O
Space group C2/m (No. 12), 12 atoms in the conventional cell
Cell: a = 7.035 Å, b = 4.347 Å, c = 9.142 Å, β = 93.22 °
La ×4 at 0.7967 0.0000 0.1584; neighbours 3 O at 2.47–3.02 Å, 3 As at 2.88–2.94 Å, 3 Cd at 3.85–4.00 Å
Cd ×2 at 0.5000 0.0000 0.5000; neighbours 6 As at 2.76–2.93 Å, 6 La at 3.85–4.00 Å
As ×4 at 0.8384 0.0000 0.6677; neighbours 3 Cd at 2.76–2.93 Å, 3 La at 2.88–2.94 Å
O ×2 at 0.5000 0.0000 0.0000; neighbours 6 La at 2.47–3.02 Å
Volume 139.6 Å³ per formula unit, formation energy -836 kJ/mol

---

LiWP2O8
Space group P2_1/c (No. 14), 48 atoms in the conventional cell
Cell: a = 4.786 Å, b = 8.036 Å, c = 15.789 Å, β = 92.53 °
Li ×4 at 0.3822 0.8402 0.9781; neighbours 4 O at 1.97–2.16 Å
P ×4 at 0.1489 0.6399 0.7510; neighbours 4 O at 1.50–1.59 Å
P ×4 at 0.1272 0.1900 0.9082; neighbours 4 O at 1.48–1.60 Å
W ×4 at 0.6453 0.0338 0.3603; neighbours 6 O at 1.71–2.11 Å
O ×4 at 0.6629 0.6959 0.1314; neighbours 1 P at 1.52 Å, 1 W at 1.98 Å
O ×4 at 0.5741 0.4519 0.2418; neighbours 1 P at 1.52 Å, 1 W at 2.00 Å
O ×4 at 0.1948 0.8222 0.7367; neighbours 1 P at 1.50 Å, 1 W at 2.09 Å
O ×4 at 0.4513 0.3850 0.0691; neighbours 1 W at 1.71 Å, 1 Li at 2.13 Å
O ×4 at 0.2561 0.0781 0.9738; neighbours 1 P at 1.48 Å, 2 Li at 1.97–2.00 Å
O ×4 at 0.1249 0.7944 0.5637; neighbours 1 P at 1.55 Å, 1 W at 2.11 Å, 1 Li at 2.16 Å
O ×4 at 0.0269 0.1094 0.6735; neighbours 1 P at 1.51 Å, 1 W at 2.04 Å
O ×4 at 0.9954 0.5726 0.6662; neighbours 2 P at 1.59 Å
Volume 151.7 Å³ per formula unit, formation energy -2742 kJ/mol

---

NaLiHg2
Space group Pmm2 (No. 25), 4 atoms in the conventional cell
Cell: a = 3.159 Å, b = 4.956 Å, c = 5.330 Å
Na ×1 at 0.5000 0.5000 0.2989; neighbours 8 Hg at 3.06–3.13 Å, 2 Li at 3.15 Å, 2 Na at 3.16 Å
Li ×1 at 0.5000 0.0000 0.9336; neighbours 8 Hg at 2.97–3.23 Å, 2 Na at 3.15 Å, 2 Li at 3.16 Å
Hg ×1 at 0.0000 0.5000 0.8052; neighbours 4 Li at 3.02 Å, 4 Na at 3.07–3.13 Å, 4 Hg at 3.08–3.16 Å
Hg ×1 at 0.0000 0.0000 0.4623; neighbours 4 Li at 2.97–3.23 Å, 4 Na at 3.06 Å, 4 Hg at 3.08–3.16 Å
Volume 83.4 Å³ per formula unit, formation energy -107 kJ/mol

---

Mo3Ru3C2
Space group P-3m1 (No. 164), 8 atoms in the conventional cell
Cell: a = 2.862 Å, c = 13.921 Å
Mo ×2 at 0.6667 0.3333 0.1905; neighbours 3 C at 2.09 Å, 3 Ru at 2.73 Å, 9 Mo at 2.86–3.12 Å
Mo ×1 at 0.0000 0.0000 0.0000; neighbours 6 C at 2.15 Å, 12 Mo at 2.86–3.12 Å
Ru ×2 at 0.6667 0.3333 0.6530; neighbours 9 Ru at 2.70–2.86 Å, 3 Mo at 2.73 Å
Ru ×1 at 0.0000 0.0000 0.5000; neighbours 12 Ru at 2.70–2.86 Å
C ×2 at 0.3333 0.6667 0.0991; neighbours 6 Mo at 2.09–2.15 Å
Volume 98.7 Å³ per formula unit, formation energy 111 kJ/mol

---

La3Tl5
Space group Cmcm (No. 63), 32 atoms in the conventional cell
Cell: a = 10.352 Å, b = 8.357 Å, c = 10.597 Å
La ×4 at 0.5000 0.6306 0.7500; neighbours 9 Tl at 3.20–3.62 Å, 8 La at 4.20–4.58 Å
La ×8 at 0.7964 0.5000 0.0000; neighbours 10 Tl at 3.31–3.58 Å, 7 La at 4.20–4.58 Å
Tl ×4 at 0.5000 0.0133 0.7500; neighbours 6 Tl at 3.17–3.53 Å, 5 La at 3.20–3.39 Å
Tl ×8 at 0.5000 0.3078 0.5481; neighbours 4 Tl at 3.07–3.37 Å, 6 La at 3.20–3.50 Å
Tl ×8 at 0.2875 0.2872 0.7500; neighbours 4 Tl at 3.07–3.53 Å, 6 La at 3.25–3.62 Å
Volume 229.2 Å³ per formula unit, formation energy -479 kJ/mol

---

TbV2Fe10
Space group Immm (No. 71), 26 atoms in the conventional cell
Cell: a = 4.726 Å, b = 8.453 Å, c = 8.519 Å
Tb ×2 at 0.0000 0.0000 0.5000; neighbours 18 Fe at 3.01–3.22 Å, 2 V at 3.05 Å, 2 Tb at 4.73 Å
V ×4 at 0.5000 0.5000 0.3585; neighbours 1 V at 2.41 Å, 12 Fe at 2.59–2.91 Å, 1 Tb at 3.05 Å
Fe ×4 at 0.5000 0.7786 0.5000; neighbours 8 Fe at 2.45–2.69 Å, 2 V at 2.65 Å, 2 Tb at 3.01 Å
Fe ×4 at 0.0000 0.5000 0.7726; neighbours 8 Fe at 2.43–2.69 Å, 2 V at 2.61 Å, 2 Tb at 3.06 Å
Fe ×8 at 0.2500 0.7500 0.7500; neighbours 8 Fe at 2.36–2.60 Å, 2 V at 2.59 Å, 2 Tb at 3.22 Å
Fe ×4 at 0.0000 0.3578 0.5000; neighbours 9 Fe at 2.40–2.63 Å, 4 V at 2.91 Å, 1 Tb at 3.02 Å
Volume 170.2 Å³ per formula unit, formation energy -11 kJ/mol